Relaxed crystal structures (calculated, ±0.03 eV per atom)

### BaTiS6O21
Space group P2_1/c (No. 14), 116 atoms in the conventional cell
Cell: a = 7.068 Å, b = 12.851 Å, c = 18.068 Å, β = 93.55 °
Ba ×4 at 0.5588 0.7445 0.0092; neighbours 9 O at 2.70–2.86 Å
Ti ×4 at 0.7997 0.1336 0.2536; neighbours 6 O at 1.90–1.95 Å
S ×4 at 0.9476 0.1969 0.0939; neighbours 4 O at 1.41–1.62 Å
S ×4 at 0.7159 0.0196 0.0978; neighbours 4 O at 1.42–1.61 Å
S ×4 at 0.4332 0.2674 0.2684; neighbours 4 O at 1.40–1.62 Å
S ×4 at 0.7600 0.3579 0.3377; neighbours 4 O at 1.41–1.62 Å
S ×4 at 0.7148 0.0066 0.3998; neighbours 4 O at 1.42–1.61 Å
S ×4 at 0.1053 0.0481 0.3772; neighbours 4 O at 1.41–1.62 Å
O ×4 at 0.7386 0.0261 0.1802; neighbours 1 S at 1.49 Å, 1 Ti at 1.94 Å
O ×4 at 0.9370 0.1968 0.1760; neighbours 1 S at 1.49 Å, 1 Ti at 1.93 Å
O ×4 at 0.7383 0.9158 0.0733; neighbours 1 S at 1.42 Å, 1 Ba at 2.76 Å
O ×4 at 0.9037 0.0765 0.0719; neighbours 2 S at 1.61 Å
O ×4 at 0.5556 0.0775 0.0695; neighbours 1 S at 1.42 Å, 1 Ba at 2.79 Å
O ×4 at 0.8013 0.2591 0.0595; neighbours 1 S at 1.42 Å, 1 Ba at 2.76 Å
O ×4 at 0.8357 0.2532 0.3172; neighbours 1 S at 1.50 Å, 1 Ti at 1.93 Å
O ×4 at 0.5559 0.1974 0.2247; neighbours 1 S at 1.51 Å, 1 Ti at 1.95 Å
O ×4 at 0.4064 0.2221 0.3393; neighbours 1 S at 1.43 Å, 1 Ba at 2.75 Å
O ×4 at 0.5700 0.3675 0.2828; neighbours 2 S at 1.62 Å
O ×4 at 0.7005 0.3550 0.4116; neighbours 1 S at 1.43 Å, 1 Ba at 2.78 Å
O ×4 at 0.1356 0.2100 0.0729; neighbours 1 S at 1.41 Å, 1 Ba at 2.76 Å
O ×4 at 0.2768 0.3060 0.2251; neighbours 1 S at 1.40 Å
O ×4 at 0.8752 0.4405 0.3162; neighbours 1 S at 1.41 Å
O ×4 at 0.0292 0.0840 0.3019; neighbours 1 S at 1.50 Å, 1 Ti at 1.90 Å
O ×4 at 0.9353 0.9734 0.4022; neighbours 2 S at 1.61 Å
O ×4 at 0.6756 0.0429 0.3220; neighbours 1 S at 1.49 Å, 1 Ti at 1.95 Å
O ×4 at 0.6248 0.9108 0.4135; neighbours 1 S at 1.42 Å, 1 Ba at 2.70 Å
O ×4 at 0.6939 0.0895 0.4510; neighbours 1 S at 1.42 Å, 1 Ba at 2.80 Å
O ×4 at 0.2592 0.9797 0.3714; neighbours 1 S at 1.41 Å
O ×4 at 0.1200 0.1321 0.4288; neighbours 1 S at 1.43 Å, 1 Ba at 2.86 Å
Volume 409.5 Å³ per formula unit, formation energy -52.13 eV per formula unit

---

### Ba3V2S4O3
Space group P6_3 (No. 173), 24 atoms in the conventional cell
Cell: a = 10.105 Å, c = 5.906 Å
Ba ×6 at 0.3779 0.0680 0.8286; neighbours 3 O at 2.70–3.03 Å, 6 S at 3.05–4.08 Å
V ×2 at 0.6667 0.3333 0.1858; neighbours 3 O at 1.70 Å, 1 S at 2.21 Å
V ×2 at 0.0000 0.0000 0.5688; neighbours 6 S at 2.47 Å
S ×2 at 0.3333 0.6667 0.0594; neighbours 1 V at 2.21 Å, 6 Ba at 3.23–4.08 Å
S ×6 at 0.1752 0.2120 0.8182; neighbours 2 V at 2.47 Å, 4 Ba at 3.05–3.39 Å
O ×6 at 0.4695 0.6316 0.5830; neighbours 1 V at 1.70 Å, 3 Ba at 2.70–3.03 Å
Volume 261.2 Å³ per formula unit, formation energy -28.27 eV per formula unit

---

### BaZnSO
Space group Cmcm (No. 63), 16 atoms in the conventional cell
Cell: a = 3.945 Å, b = 12.815 Å, c = 6.079 Å
Ba ×4 at 0.0000 0.6074 0.7500; neighbours 4 O at 2.85 Å, 5 S at 3.21–3.87 Å
Zn ×4 at 0.5000 0.5981 0.2500; neighbours 2 O at 1.97 Å, 2 S at 2.33 Å
S ×4 at 0.0000 0.6948 0.2500; neighbours 2 Zn at 2.33 Å, 5 Ba at 3.21–3.87 Å
O ×4 at 0.0000 0.0000 0.5000; neighbours 2 Zn at 1.97 Å, 4 Ba at 2.85 Å
Volume 76.8 Å³ per formula unit, formation energy -8.57 eV per formula unit

---

### BaSb3O6
Space group P2_1/c (No. 14), 40 atoms in the conventional cell
Cell: a = 8.440 Å, b = 5.436 Å, c = 14.693 Å, β = 91.91 °
Ba ×4 at 0.0608 0.2439 0.3883; neighbours 10 O at 2.69–3.12 Å
Sb ×4 at 0.3387 0.7156 0.2560; neighbours 3 O at 1.94–2.00 Å
Sb ×4 at 0.4248 0.7604 0.9923; neighbours 4 O at 1.89–2.03 Å
Sb ×4 at 0.2451 0.2174 0.1394; neighbours 3 O at 1.88–2.02 Å
O ×4 at 0.3903 0.0801 0.4467; neighbours 2 Sb at 1.99–2.03 Å, 1 Ba at 3.02 Å
O ×4 at 0.0535 0.2247 0.0709; neighbours 1 Sb at 1.88 Å, 3 Ba at 2.69–3.05 Å
O ×4 at 0.2975 0.6300 0.3857; neighbours 2 Sb at 1.96–2.00 Å, 1 Ba at 2.90 Å
O ×4 at 0.2790 0.7811 0.0868; neighbours 1 Sb at 1.89 Å, 1 Ba at 2.91 Å
O ×4 at 0.1911 0.9913 0.2427; neighbours 2 Sb at 1.95–2.02 Å, 2 Ba at 2.80–3.12 Å
O ×4 at 0.1728 0.4788 0.2265; neighbours 2 Sb at 1.94–2.02 Å, 2 Ba at 2.89–2.93 Å
Volume 168.4 Å³ per formula unit, formation energy -18.48 eV per formula unit

---

### Ba2Sb3O8
Space group P4/mmm (No. 123), 13 atoms in the conventional cell
Cell: a = 4.044 Å, c = 11.622 Å
Ba ×2 at 0.0000 0.0000 0.1865; neighbours 12 O at 2.74–2.96 Å
Sb ×2 at 0.5000 0.5000 0.3741; neighbours 5 O at 2.05–2.39 Å
Sb ×1 at 0.5000 0.5000 0.0000; neighbours 6 O at 1.96–2.02 Å
O ×4 at 0.5000 0.0000 0.3454; neighbours 2 Sb at 2.05 Å, 2 Ba at 2.74 Å
O ×2 at 0.0000 0.5000 0.0000; neighbours 2 Sb at 2.02 Å, 4 Ba at 2.96 Å
O ×2 at 0.5000 0.5000 0.1686; neighbours 2 Sb at 1.96–2.39 Å, 4 Ba at 2.87 Å
Volume 190.1 Å³ per formula unit, formation energy -27.03 eV per formula unit

---

### Ba2Sb3O7
Space group Pmm2 (No. 25), 12 atoms in the conventional cell
Cell: a = 4.087 Å, b = 11.416 Å, c = 4.037 Å
Ba ×2 at 0.5000 0.8032 0.5069; neighbours 10 O at 2.69–3.26 Å
Sb ×2 at 0.0000 0.6256 0.0016; neighbours 5 O at 2.03–2.07 Å
Sb ×1 at 0.0000 0.0000 0.0482; neighbours 4 O at 2.11–2.21 Å
O ×1 at 0.5000 0.0000 0.9211; neighbours 2 Sb at 2.11 Å, 4 Ba at 2.80–3.26 Å
O ×2 at 0.0000 0.6471 0.5009; neighbours 2 Sb at 2.03 Å, 2 Ba at 2.71 Å
O ×2 at 0.5000 0.6451 0.0000; neighbours 2 Sb at 2.06 Å, 2 Ba at 2.69–2.73 Å
O ×2 at 0.0000 0.8073 0.9971; neighbours 2 Sb at 2.07–2.21 Å, 4 Ba at 2.85–2.90 Å
Volume 188.4 Å³ per formula unit, formation energy -23.45 eV per formula unit

---

### Ba3Sb2O6
Space group P-1 (No. 2), 33 atoms in the conventional cell
Cell: a = 6.105 Å, b = 9.689 Å, c = 12.100 Å, α = 105.15 °, β = 90.47 °, γ = 107.83 °
Ba ×2 at 0.6108 0.2090 0.0569; neighbours 8 O at 2.57–3.42 Å
Ba ×2 at 0.2292 0.3953 0.7042; neighbours 7 O at 2.56–3.35 Å
Ba ×2 at 0.5138 0.0301 0.6993; neighbours 9 O at 2.55–3.52 Å
Ba ×2 at 0.8533 0.7251 0.7123; neighbours 8 O at 2.66–3.51 Å
Ba ×1 at 0.0000 0.0000 0.5000; neighbours 6 O at 2.57–2.64 Å
Sb ×2 at 0.7596 0.5032 0.9162; neighbours 3 O at 1.93–1.95 Å
Sb ×2 at 0.0471 0.1007 0.8785; neighbours 3 O at 1.94 Å
Sb ×2 at 0.6844 0.3379 0.5081; neighbours 3 O at 1.92–1.94 Å
O ×2 at 0.4380 0.1632 0.5241; neighbours 1 Sb at 1.94 Å, 4 Ba at 2.63–3.27 Å
O ×2 at 0.6072 0.3192 0.3495; neighbours 1 Sb at 1.92 Å, 5 Ba at 2.78–3.51 Å
O ×2 at 0.9380 0.2545 0.4897; neighbours 1 Sb at 1.94 Å, 4 Ba at 2.64–3.52 Å
O ×2 at 0.6045 0.2910 0.8412; neighbours 1 Sb at 1.94 Å, 3 Ba at 2.55–3.35 Å
O ×2 at 0.5683 0.5875 0.8438; neighbours 1 Sb at 1.93 Å, 3 Ba at 2.56–2.66 Å
O ×2 at 0.0107 0.5624 0.8219; neighbours 1 Sb at 1.95 Å, 3 Ba at 2.56–2.74 Å
O ×2 at 0.7918 0.0474 0.1530; neighbours 1 Sb at 1.94 Å, 4 Ba at 2.65–3.39 Å
O ×2 at 0.2660 0.0357 0.1346; neighbours 1 Sb at 1.94 Å, 4 Ba at 2.61–3.13 Å
O ×2 at 0.9788 0.8915 0.2805; neighbours 1 Sb at 1.95 Å, 5 Ba at 2.57–3.51 Å
Volume 218.2 Å³ per formula unit, formation energy -27.35 eV per formula unit

---

### Ba2ScSbO6
Space group R3 (No. 146), 30 atoms in the conventional cell
Cell: a = 5.646 Å, c = 16.979 Å
Ba ×3 at 0.0000 0.0000 0.4742; neighbours 9 O at 2.55–3.41 Å
Ba ×3 at 0.3333 0.6667 0.3984; neighbours 9 O at 2.53–3.54 Å
Sc ×3 at 0.3333 0.6667 0.6075; neighbours 6 O at 2.10–2.17 Å
Sb ×3 at 0.6667 0.3333 0.5945; neighbours 6 O at 1.99–2.02 Å
O ×9 at 0.7504 0.6931 0.3341; neighbours 1 Sb at 2.02 Å, 1 Sc at 2.10 Å, 3 Ba at 2.53–3.54 Å
O ×9 at 0.5829 0.0059 0.5299; neighbours 1 Sb at 1.99 Å, 1 Sc at 2.17 Å, 3 Ba at 2.55–3.41 Å
Volume 156.3 Å³ per formula unit, formation energy -28.84 eV per formula unit


Relaxed crystal structure (±0.7 kcal/mol per atom)

Ba2SmSbO6
Space group Fm-3m (No. 225), 40 atoms in the conventional cell
Cell: a = 8.482 Å
Ba ×8 at 0.2500 0.2500 0.7500
Sm ×4 at 0.5000 0.0000 0.0000
Sb ×4 at 0.0000 0.5000 0.5000
O ×24 at 0.0000 0.5000 0.7334
Volume 152.5 Å³ per formula unit, formation energy -691 kcal/mol